# Crystal structures (calculated, machine-learned potential, ±0.03 eV/atom)

### Li3Fe2S4
Space group C2/c (No. 15), 36 atoms in the conventional cell
Cell: a = 11.680 Å, b = 8.345 Å, c = 6.536 Å, β = 90.09 °
Li ×8; neighbours 5 S at 2.46–2.83 Å
Li ×4; neighbours 6 S at 2.59–2.72 Å
Fe ×8; neighbours 4 S at 2.28 Å
S ×8; neighbours 2 Fe at 2.28 Å, 4 Li at 2.46–2.73 Å
S ×8; neighbours 2 Fe at 2.29 Å, 4 Li at 2.47–2.83 Å
Volume 159.3 Å³ per formula unit, formation energy -1.004 eV/atom

---

### Li3FeS3
Space group P2_1/c (No. 14), 28 atoms in the conventional cell
Cell: a = 6.315 Å, b = 12.245 Å, c = 8.252 Å, β = 130.52 °
Li ×4; neighbours 4 S at 2.35–2.86 Å
Li ×4; neighbours 4 S at 2.48–2.58 Å
Li ×4; neighbours 4 S at 2.44–2.49 Å
Fe ×4; neighbours 4 S at 2.21–2.29 Å
S ×4; neighbours 2 Fe at 2.28–2.29 Å, 3 Li at 2.49–2.86 Å
S ×4; neighbours 1 Fe at 2.21 Å, 4 Li at 2.41–2.51 Å
S ×4; neighbours 1 Fe at 2.26 Å, 5 Li at 2.35–2.58 Å
Volume 121.3 Å³ per formula unit, formation energy -1.105 eV/atom

---

### Li3Fe2S4
Space group Pnma (No. 62), 36 atoms in the conventional cell
Cell: a = 6.441 Å, b = 10.984 Å, c = 9.012 Å
Li ×4; neighbours 5 S at 2.51–2.70 Å
Li ×8; neighbours 4 S at 2.45–2.61 Å
Fe ×8; neighbours 4 S at 2.24–2.34 Å
S ×4; neighbours 2 Fe at 2.24 Å, 2 Li at 2.51–2.59 Å
S ×4; neighbours 2 Fe at 2.27 Å, 3 Li at 2.46–2.70 Å
S ×8; neighbours 2 Fe at 2.29–2.34 Å, 4 Li at 2.45–2.67 Å
Volume 159.4 Å³ per formula unit, formation energy -0.955 eV/atom

---

### Li2FeS2
Space group P2_1/c (No. 14), 10 atoms in the conventional cell
Cell: a = 3.491 Å, b = 8.204 Å, c = 6.228 Å, β = 109.67 °
Li ×4; neighbours 4 S at 2.45–2.47 Å
Fe ×2; neighbours 4 S at 2.39–2.46 Å
S ×4; neighbours 2 Fe at 2.39–2.46 Å, 4 Li at 2.45–2.47 Å
Volume 84.0 Å³ per formula unit, formation energy -1.006 eV/atom

---

### Li3FeS3
Space group P2_1/c (No. 14), 28 atoms in the conventional cell
Cell: a = 6.605 Å, b = 6.322 Å, c = 13.028 Å, β = 117.74 °
Li ×4; neighbours 4 S at 2.39–2.73 Å
Li ×4; neighbours 4 S at 2.51–2.54 Å
Li ×4; neighbours 5 S at 2.46–2.81 Å
Fe ×4; neighbours 4 S at 2.22–2.25 Å
S ×4; neighbours 1 Fe at 2.24 Å, 6 Li at 2.42–2.81 Å
S ×4; neighbours 2 Fe at 2.22–2.25 Å, 2 Li at 2.51–2.77 Å
S ×4; neighbours 1 Fe at 2.22 Å, 5 Li at 2.39–2.73 Å
Volume 120.4 Å³ per formula unit, formation energy -1.107 eV/atom

---

### Li2FeS2
Space group Ibam (No. 72), 20 atoms in the conventional cell
Cell: a = 6.092 Å, b = 9.972 Å, c = 5.380 Å
Li ×8; neighbours 5 S at 2.43–2.80 Å
Fe ×4; neighbours 4 S at 2.33 Å
S ×8; neighbours 2 Fe at 2.33 Å, 5 Li at 2.43–2.80 Å
Volume 81.7 Å³ per formula unit, formation energy -1.053 eV/atom